Relaxed crystal structures (computed, ±1.2 kcal/mol per atom)

CuReO4
Space group P-1 (No. 2), 36 atoms in the conventional cell
Cell: a = 6.686 Å, b = 7.734 Å, c = 9.556 Å, α = 101.82 °, β = 105.91 °, γ = 94.56 °
Cu ×2 at 0.1231 0.2126 0.9749
Cu ×2 at 0.4661 0.5338 0.3052
Cu ×2 at 0.7715 0.1690 0.4339
Re ×2 at 0.3986 0.8881 0.1010
Re ×2 at 0.9688 0.4584 0.2512
Re ×2 at 0.2460 0.1512 0.3378
O ×2 at 0.6359 0.9110 0.0447
O ×2 at 0.9498 0.5991 0.1295
O ×2 at 0.7803 0.2557 0.0581
O ×2 at 0.1453 0.9750 0.1395
O ×2 at 0.4565 0.7438 0.2171
O ×2 at 0.2032 0.3408 0.2016
O ×2 at 0.7275 0.4533 0.2882
O ×2 at 0.9854 0.2188 0.3329
O ×2 at 0.4954 0.1010 0.2681
O ×2 at 0.2280 0.9867 0.4355
O ×2 at 0.1339 0.5925 0.4174
O ×2 at 0.5821 0.6792 0.5215
Volume 76.7 Å³ per formula unit, formation energy -176 kcal/mol

---

MoSeS
Space group P-3m1 (No. 164), 6 atoms in the conventional cell
Cell: a = 3.213 Å, c = 12.639 Å
Mo ×2 at 0.0000 0.0000 0.7619
Se ×2 at 0.6667 0.3333 0.3722
S ×2 at 0.3333 0.6667 0.8830
Volume 56.5 Å³ per formula unit, formation energy -59 kcal/mol

---

ZnBi2ZrO6
Space group P1 (No. 1), 10 atoms in the conventional cell
Cell: a = 5.713 Å, b = 5.761 Å, c = 5.772 Å, α = 117.29 °, β = 117.71 °, γ = 93.88 °
Zr ×1 at 0.4998 0.5111 0.0099
Zn ×1 at 0.0067 0.0355 0.0396
Bi ×1 at 0.2790 0.8513 0.6202
Bi ×1 at 0.7359 0.3532 0.5717
O ×1 at 0.6833 0.1785 0.9708
O ×1 at 0.2802 0.7588 0.9430
O ×1 at 0.3266 0.2636 0.4989
O ×1 at 0.6935 0.6687 0.4708
O ×1 at 0.1683 0.1874 0.8636
O ×1 at 0.8267 0.6918 0.0114
Volume 139.6 Å³ per formula unit, formation energy -466 kcal/mol

---

Li5Cr3VO8
Space group R-3m (No. 166), 51 atoms in the conventional cell
Cell: a = 5.882 Å, c = 14.550 Å
Li ×6 at 0.3333 0.6667 0.6000
Li ×9 at 0.0000 0.5000 0.5000
V ×3 at 0.0000 0.0000 0.5000
Cr ×9 at 0.8333 0.1667 0.6667
O ×6 at 0.3333 0.6667 0.4097
O ×18 at 0.1591 0.8409 0.5884
Volume 145.3 Å³ per formula unit, formation energy -885 kcal/mol

---

Na2Zn2S3
Space group P2_1/c (No. 14), 14 atoms in the conventional cell
Cell: a = 6.903 Å, b = 7.073 Å, c = 6.888 Å, β = 117.92 °
Na ×4 at 0.6362 0.8356 0.4010
Zn ×4 at 0.8440 0.1166 0.0712
S ×4 at 0.8610 0.4079 0.2338
S ×2 at 0.5000 0.0000 0.0000
Volume 148.6 Å³ per formula unit, formation energy -179 kcal/mol

---

NaB15
Space group Imma (No. 74), 64 atoms in the conventional cell
Cell: a = 5.834 Å, b = 10.241 Å, c = 8.402 Å
Na ×4 at 0.0000 0.2500 0.6631
B ×4 at 0.0000 0.2500 0.2555
B ×8 at 0.0000 0.3978 0.1515
B ×8 at 0.5000 0.8348 0.4522
B ×8 at 0.0000 0.3545 0.3976
B ×16 at 0.1604 0.4527 0.8341
B ×16 at 0.7472 0.9182 0.5356
Volume 125.5 Å³ per formula unit, formation energy -22 kcal/mol

---

HgSiO3
Space group Pm-3m (No. 221), 5 atoms in the conventional cell
Cell: a = 3.592 Å
Si ×1 at 0.0000 0.0000 0.0000
Hg ×1 at 0.5000 0.5000 0.5000
O ×3 at 0.0000 0.0000 0.5000
Volume 46.3 Å³ per formula unit, formation energy -193 kcal/mol

---

SrSmScO4
Space group P2_1 (No. 4), 14 atoms in the conventional cell
Cell: a = 5.772 Å, b = 5.687 Å, c = 6.697 Å, β = 113.71 °
Sr ×2 at 0.4031 0.5093 0.2913
Sm ×2 at 0.0496 0.4893 0.7104
Sc ×2 at 0.7410 0.4966 0.0014
O ×2 at 0.3588 0.9387 0.3310
O ×2 at 0.0999 0.0961 0.6498
O ×2 at 0.9520 0.7755 0.9625
O ×2 at 0.5820 0.1945 0.0651
Volume 100.6 Å³ per formula unit, formation energy -587 kcal/mol